Crystal structures (computed, machine-learned potential, ±0.05 eV per atom)

### LiH34BC12N4
Space group P6_3 (No. 173), 104 atoms in the conventional cell
Cell: a = 9.861 Å, c = 9.905 Å
Li ×2 at 0.6667 0.3333 0.9238; neighbours 4 N at 2.23 Å, 1 B at 2.59 Å
B ×2 at 0.6667 0.3333 0.6626; neighbours 4 H at 1.22 Å, 1 Li at 2.59 Å
H ×6 at 0.7426 0.5092 0.3006; neighbours 1 C at 1.10 Å
H ×6 at 0.5958 0.4958 0.1924; neighbours 1 C at 1.09 Å
H ×6 at 0.8495 0.7312 0.1399; neighbours 1 C at 1.10 Å
H ×6 at 0.9343 0.6138 0.1089; neighbours 1 C at 1.09 Å
H ×6 at 0.5492 0.5630 0.0089; neighbours 1 C at 1.09 Å
H ×6 at 0.6105 0.6046 0.8388; neighbours 1 C at 1.09 Å
H ×6 at 0.6938 0.7548 0.9634; neighbours 1 C at 1.10 Å
H ×6 at 0.8634 0.6592 0.7699; neighbours 1 C at 1.09 Å
H ×6 at 0.9967 0.6617 0.8910; neighbours 1 C at 1.09 Å
H ×6 at 0.9473 0.8121 0.8930; neighbours 1 C at 1.10 Å
H ×6 at 0.5834 0.1992 0.7051; neighbours 1 B at 1.23 Å
H ×2 at 0.6667 0.3333 0.5391; neighbours 1 B at 1.22 Å
C ×6 at 0.7027 0.4890 0.1954; neighbours 2 H at 1.09 Å, 1 N at 1.46 Å, 1 C at 1.52 Å
C ×6 at 0.8242 0.6150 0.1043; neighbours 2 H at 1.09 Å, 1 N at 1.46 Å, 1 C at 1.52 Å
C ×6 at 0.6495 0.6298 0.9432; neighbours 3 H at 1.09 Å, 1 N at 1.46 Å
C ×6 at 0.9022 0.6866 0.8744; neighbours 3 H at 1.09 Å, 1 N at 1.46 Å
N ×2 at 0.6667 0.3333 0.1500; neighbours 3 C at 1.46 Å, 1 Li at 2.24 Å
N ×6 at 0.7715 0.5891 0.9636; neighbours 3 C at 1.46 Å, 1 Li at 2.23 Å
Volume 417.1 Å³ per formula unit, formation energy -7.76 eV per formula unit

---

### LiH15BC5NO3
Space group P2_1/c (No. 14), 104 atoms in the conventional cell
Cell: a = 10.121 Å, b = 9.640 Å, c = 9.296 Å, β = 108.15 °
Li ×4 at 0.8166 0.3241 0.8544; neighbours 1 H at 1.93 Å, 2 O at 2.01–2.04 Å, 1 N at 2.02 Å
B ×4 at 0.2189 0.6634 0.4046; neighbours 3 H at 1.22–1.25 Å, 1 N at 1.54 Å
H ×4 at 0.3447 0.4156 0.2351; neighbours 1 C at 1.08 Å
H ×4 at 0.2932 0.6027 0.3397; neighbours 1 B at 1.25 Å, 1 Li at 1.93 Å
H ×4 at 0.4997 0.2900 0.4683; neighbours 1 C at 1.10 Å
H ×4 at 0.5953 0.3669 0.9897; neighbours 1 C at 1.09 Å
H ×4 at 0.8793 0.0878 0.1000; neighbours 1 B at 1.22 Å
H ×4 at 0.5935 0.0004 0.8896; neighbours 1 C at 1.10 Å
H ×4 at 0.3456 0.1558 0.5555; neighbours 1 C at 1.10 Å
H ×4 at 0.8240 0.8160 0.0633; neighbours 1 C at 1.10 Å
H ×4 at 0.0361 0.9772 0.3573; neighbours 1 C at 1.08 Å
H ×4 at 0.9500 0.8641 0.9706; neighbours 1 C at 1.08 Å
H ×4 at 0.5968 0.0928 0.7251; neighbours 1 C at 1.09 Å
H ×4 at 0.7495 0.0127 0.8420; neighbours 1 C at 1.09 Å
H ×4 at 0.5118 0.3007 0.8059; neighbours 1 C at 1.10 Å
H ×4 at 0.8316 0.5964 0.1596; neighbours 1 C at 1.09 Å
H ×4 at 0.8238 0.2286 0.6647; neighbours 1 B at 1.23 Å
C ×4 at 0.7181 0.8772 0.3743; neighbours 2 H at 1.08 Å, 2 O at 1.40 Å
C ×4 at 0.8944 0.9390 0.5898; neighbours 2 H at 1.08 Å, 2 O at 1.41 Å
C ×4 at 0.3433 0.5694 0.6575; neighbours 3 H at 1.09 Å, 1 N at 1.45 Å
C ×4 at 0.4308 0.7279 0.0772; neighbours 3 H at 1.09 Å, 1 N at 1.46 Å
C ×4 at 0.8855 0.7183 0.4915; neighbours 2 H at 1.08 Å, 2 O at 1.41 Å
N ×4 at 0.6955 0.1962 0.9305; neighbours 2 C at 1.45 Å, 1 B at 1.54 Å, 1 Li at 2.02 Å
O ×4 at 0.8061 0.9866 0.4488; neighbours 2 C at 1.41 Å, 1 Li at 2.04 Å
O ×4 at 0.2024 0.2348 0.6490; neighbours 2 C at 1.40 Å
O ×4 at 0.9750 0.8270 0.5655; neighbours 2 C at 1.41 Å, 1 Li at 2.01 Å
Volume 215.5 Å³ per formula unit, formation energy -10.25 eV per formula unit

---

### LuH18B3C2S
Space group P2_1/c (No. 14), 100 atoms in the conventional cell
Cell: a = 5.350 Å, b = 21.306 Å, c = 7.908 Å, β = 99.99 °
Lu ×4 at 0.1784 0.3368 0.6135; neighbours 11 H at 2.20–2.35 Å, 5 B at 2.40–2.72 Å, 1 S at 2.84 Å
B ×4 at 0.6617 0.1650 0.0597; neighbours 4 H at 1.22 Å, 2 Lu at 2.69–2.72 Å
B ×4 at 0.2989 0.0808 0.3189; neighbours 4 H at 1.19–1.24 Å, 1 Lu at 2.40 Å
B ×4 at 0.8269 0.7529 0.6308; neighbours 4 H at 1.22 Å, 2 Lu at 2.70 Å
H ×4 at 0.7775 0.1926 0.9623; neighbours 1 B at 1.22 Å, 1 Lu at 2.35 Å
H ×4 at 0.7971 0.1324 0.1640; neighbours 1 B at 1.22 Å, 1 Lu at 2.24 Å
H ×4 at 0.5646 0.2051 0.1375; neighbours 1 B at 1.22 Å, 1 Lu at 2.23 Å
H ×4 at 0.5033 0.1304 0.9767; neighbours 1 B at 1.23 Å, 1 Lu at 2.31 Å
H ×4 at 0.3579 0.0384 0.4161; neighbours 1 B at 1.19 Å
H ×4 at 0.4673 0.1200 0.3204; neighbours 1 B at 1.23 Å, 1 Lu at 2.24 Å
H ×4 at 0.2449 0.0625 0.1686; neighbours 1 B at 1.24 Å, 1 Lu at 2.20 Å
H ×4 at 0.1121 0.1099 0.3475; neighbours 1 B at 1.23 Å, 1 Lu at 2.25 Å
H ×4 at 0.6308 0.7733 0.6676; neighbours 1 B at 1.22 Å, 1 Lu at 2.29 Å
H ×4 at 0.8308 0.6965 0.6572; neighbours 1 B at 1.22 Å, 1 Lu at 2.25 Å
H ×4 at 0.8309 0.7657 0.4804; neighbours 1 B at 1.22 Å, 1 Lu at 2.30 Å
H ×4 at 0.0177 0.7749 0.7178; neighbours 1 B at 1.22 Å, 1 Lu at 2.26 Å
H ×4 at 0.3179 0.0015 0.9037; neighbours 1 C at 1.09 Å
H ×4 at 0.3625 0.0573 0.7428; neighbours 1 C at 1.09 Å
H ×4 at 0.1391 0.9948 0.6934; neighbours 1 C at 1.09 Å
H ×4 at 0.7019 0.1434 0.6833; neighbours 1 C at 1.09 Å
H ×4 at 0.7641 0.0750 0.5685; neighbours 1 C at 1.09 Å
H ×4 at 0.9948 0.1364 0.6075; neighbours 1 C at 1.09 Å
C ×4 at 0.2258 0.0276 0.7919; neighbours 3 H at 1.09 Å, 1 S at 1.80 Å
C ×4 at 0.8483 0.1109 0.6584; neighbours 3 H at 1.09 Å, 1 S at 1.80 Å
S ×4 at 0.9784 0.0737 0.8586; neighbours 2 C at 1.80 Å, 1 Lu at 2.84 Å
Volume 221.9 Å³ per formula unit, formation energy -6.47 eV per formula unit

---

### MgH42B2C26N14O6
Space group P-1 (No. 2), 91 atoms in the conventional cell
Cell: a = 8.503 Å, b = 10.640 Å, c = 12.092 Å, α = 66.32 °, β = 76.87 °, γ = 77.82 °
Mg ×1 at 0.0000 0.5000 0.5000; neighbours 6 O at 2.05–2.07 Å
B ×2 at 0.7731 0.8517 0.8384; neighbours 4 C at 1.59 Å
H ×2 at 0.2643 0.6748 0.4808; neighbours 1 C at 1.09 Å
H ×2 at 0.4671 0.7524 0.4952; neighbours 1 C at 1.09 Å
H ×2 at 0.4711 0.7193 0.6517; neighbours 1 C at 1.09 Å
H ×2 at 0.6232 0.6308 0.5716; neighbours 1 C at 1.09 Å
H ×2 at 0.3291 0.3791 0.7549; neighbours 1 C at 1.09 Å
H ×2 at 0.5426 0.3866 0.7131; neighbours 1 C at 1.09 Å
H ×2 at 0.4223 0.4798 0.8032; neighbours 1 C at 1.09 Å
H ×2 at 0.9092 0.5499 0.7435; neighbours 1 C at 1.09 Å
H ×2 at 0.8856 0.5115 0.9339; neighbours 1 C at 1.09 Å
H ×2 at 0.7122 0.4290 0.0237; neighbours 1 C at 1.09 Å
H ×2 at 0.9103 0.3344 0.0312; neighbours 1 C at 1.09 Å
H ×2 at 0.7609 0.2288 0.8222; neighbours 1 C at 1.08 Å
H ×2 at 0.8505 0.1612 0.9575; neighbours 1 C at 1.09 Å
H ×2 at 0.6451 0.2422 0.9606; neighbours 1 C at 1.09 Å
H ×2 at 0.1278 0.2311 0.6928; neighbours 1 C at 1.09 Å
H ×2 at 0.2575 0.0365 0.7933; neighbours 1 C at 1.09 Å
H ×2 at 0.2496 0.8910 0.7576; neighbours 1 C at 1.09 Å
H ×2 at 0.4211 0.9817 0.6956; neighbours 1 C at 1.09 Å
H ×2 at 0.1511 0.1082 0.4530; neighbours 1 C at 1.09 Å
H ×2 at 0.3604 0.0498 0.4658; neighbours 1 C at 1.09 Å
H ×2 at 0.2137 0.9343 0.5476; neighbours 1 C at 1.09 Å
C ×2 at 0.7955 0.8444 0.9680; neighbours 1 N at 1.16 Å, 1 B at 1.59 Å
C ×2 at 0.6410 0.7576 0.8541; neighbours 1 N at 1.16 Å, 1 B at 1.59 Å
C ×2 at 0.7163 0.0067 0.7554; neighbours 1 N at 1.16 Å, 1 B at 1.59 Å
C ×2 at 0.9414 0.7959 0.7731; neighbours 1 N at 1.16 Å, 1 B at 1.59 Å
C ×2 at 0.2754 0.5786 0.5603; neighbours 1 H at 1.09 Å, 1 O at 1.25 Å, 1 N at 1.32 Å
C ×2 at 0.4950 0.6738 0.5821; neighbours 3 H at 1.09 Å, 1 N at 1.45 Å
C ×2 at 0.4236 0.4446 0.7297; neighbours 3 H at 1.09 Å, 1 N at 1.45 Å
C ×2 at 0.8640 0.4553 0.7565; neighbours 1 H at 1.09 Å, 1 O at 1.24 Å, 1 N at 1.32 Å
C ×2 at 0.8324 0.4155 0.9712; neighbours 3 H at 1.09 Å, 1 N at 1.45 Å
C ×2 at 0.7655 0.2437 0.9050; neighbours 3 H at 1.08 Å, 1 N at 1.45 Å
C ×2 at 0.1365 0.2094 0.6105; neighbours 1 H at 1.09 Å, 1 O at 1.24 Å, 1 N at 1.33 Å
C ×2 at 0.2891 0.9927 0.7226; neighbours 3 H at 1.09 Å, 1 N at 1.45 Å
C ×2 at 0.2357 0.0414 0.5145; neighbours 3 H at 1.09 Å, 1 N at 1.45 Å
N ×2 at 0.8153 0.8386 0.0617; neighbours 1 C at 1.16 Å
N ×2 at 0.5469 0.6883 0.8631; neighbours 1 C at 1.16 Å
N ×2 at 0.6727 0.1187 0.6937; neighbours 1 C at 1.16 Å
N ×2 at 0.0630 0.7522 0.7269; neighbours 1 C at 1.16 Å
N ×2 at 0.3944 0.5645 0.6198; neighbours 3 C at 1.32–1.45 Å
N ×2 at 0.8204 0.3762 0.8720; neighbours 3 C at 1.32–1.45 Å
N ×2 at 0.2114 0.0842 0.6177; neighbours 3 C at 1.33–1.45 Å
O ×2 at 0.1826 0.4900 0.5895; neighbours 1 C at 1.25 Å, 1 Mg at 2.05 Å
O ×2 at 0.8565 0.4268 0.6677; neighbours 1 C at 1.24 Å, 1 Mg at 2.05 Å
O ×2 at 0.0809 0.2964 0.5185; neighbours 1 C at 1.24 Å, 1 Mg at 2.07 Å
Volume 966.9 Å³ per formula unit, formation energy -22.20 eV per formula unit

---

### MgH4B2C8N8O2
Space group I-42d (No. 122), 100 atoms in the conventional cell
Cell: a = 12.333 Å, c = 9.157 Å
Mg ×4 at 0.5000 0.5000 0.0000; neighbours 2 O at 2.02 Å, 4 N at 2.17 Å
B ×8 at 0.7500 0.7867 0.8750; neighbours 4 C at 1.58 Å
H ×16 at 0.9450 0.9683 0.2164; neighbours 1 O at 0.97 Å
C ×16 at 0.6594 0.7085 0.9400; neighbours 1 N at 1.15 Å, 1 B at 1.59 Å
C ×16 at 0.8028 0.8587 0.9993; neighbours 1 N at 1.15 Å, 1 B at 1.58 Å
N ×16 at 0.5971 0.6456 0.9801; neighbours 1 C at 1.15 Å, 1 Mg at 2.17 Å
N ×16 at 0.8444 0.9081 0.0906; neighbours 1 C at 1.15 Å
O ×8 at 0.5000 0.5000 0.7794; neighbours 2 H at 0.97 Å, 1 Mg at 2.02 Å
Volume 348.2 Å³ per formula unit, formation energy -6.44 eV per formula unit

---

### MgH28B6C4O2
Space group Pca2_1 (No. 29), 164 atoms in the conventional cell
Cell: a = 13.619 Å, b = 6.743 Å, c = 15.889 Å
Mg ×4 at 0.0301 0.2106 0.6110; neighbours 4 H at 1.94–1.98 Å, 2 O at 2.02 Å, 4 B at 2.52–2.55 Å
B ×4 at 0.1909 0.1880 0.5313; neighbours 3 H at 1.19–1.26 Å, 2 B at 1.79 Å, 1 Mg at 2.53 Å
B ×4 at 0.1220 0.9637 0.5218; neighbours 3 H at 1.19–1.25 Å, 2 B at 1.79–1.80 Å, 1 Mg at 2.52 Å
B ×4 at 0.1559 0.1001 0.4286; neighbours 2 H at 1.19 Å, 2 B at 1.80 Å
B ×4 at 0.0493 0.4424 0.7350; neighbours 3 H at 1.19–1.25 Å, 2 B at 1.78–1.80 Å, 1 Mg at 2.53 Å
B ×4 at 0.0969 0.2036 0.7606; neighbours 3 H at 1.20–1.26 Å, 2 B at 1.78 Å, 1 Mg at 2.55 Å
B ×4 at 0.1752 0.4169 0.7687; neighbours 2 H at 1.19 Å, 2 B at 1.79 Å
H ×4 at 0.1486 0.3302 0.5619; neighbours 1 B at 1.22 Å, 1 Mg at 1.97 Å
H ×4 at 0.2691 0.1583 0.5628; neighbours 1 B at 1.19 Å
H ×4 at 0.2108 0.2632 0.4609; neighbours 1 B at 1.26 Å
H ×4 at 0.0367 0.9686 0.5447; neighbours 1 B at 1.22 Å, 1 Mg at 1.94 Å
H ×4 at 0.1657 0.8255 0.5502; neighbours 1 B at 1.19 Å
H ×4 at 0.1061 0.9174 0.4465; neighbours 1 B at 1.25 Å
H ×4 at 0.0911 0.1888 0.3947; neighbours 1 B at 1.19 Å
H ×4 at 0.2185 0.0317 0.3845; neighbours 1 B at 1.20 Å
H ×4 at 0.0332 0.4737 0.6605; neighbours 1 B at 1.22 Å, 1 Mg at 1.94 Å
H ×4 at 0.9810 0.4857 0.7785; neighbours 1 B at 1.19 Å
H ×4 at 0.1105 0.5785 0.7466; neighbours 1 B at 1.25 Å
H ×4 at 0.1102 0.0908 0.7016; neighbours 1 B at 1.22 Å, 1 Mg at 1.98 Å
H ×4 at 0.0524 0.1302 0.8175; neighbours 1 B at 1.20 Å
H ×4 at 0.1837 0.2115 0.7871; neighbours 1 B at 1.26 Å
H ×4 at 0.2347 0.4332 0.7141; neighbours 1 B at 1.19 Å
H ×4 at 0.1977 0.4775 0.8368; neighbours 1 B at 1.20 Å
H ×4 at 0.9024 0.6214 0.4858; neighbours 1 C at 1.09 Å
H ×4 at 0.0256 0.5990 0.5228; neighbours 1 C at 1.09 Å
H ×4 at 0.9943 0.5130 0.4202; neighbours 1 C at 1.09 Å
H ×4 at 0.9074 0.2075 0.4078; neighbours 1 C at 1.09 Å
H ×4 at 0.8626 0.0935 0.5019; neighbours 1 C at 1.09 Å
H ×4 at 0.8099 0.3196 0.4662; neighbours 1 C at 1.09 Å
H ×4 at 0.8420 0.2095 0.7591; neighbours 1 C at 1.09 Å
H ×4 at 0.8268 0.3231 0.6587; neighbours 1 C at 1.09 Å
H ×4 at 0.7623 0.1003 0.6822; neighbours 1 C at 1.09 Å
H ×4 at 0.8513 0.7977 0.6850; neighbours 1 C at 1.09 Å
H ×4 at 0.9801 0.8052 0.6662; neighbours 1 C at 1.09 Å
H ×4 at 0.9323 0.8953 0.7631; neighbours 1 C at 1.09 Å
C ×4 at 0.9686 0.5305 0.4848; neighbours 3 H at 1.09 Å, 1 O at 1.43 Å
C ×4 at 0.8774 0.2334 0.4705; neighbours 3 H at 1.09 Å, 1 O at 1.44 Å
C ×4 at 0.8301 0.1829 0.6922; neighbours 3 H at 1.09 Å, 1 O at 1.43 Å
C ×4 at 0.9188 0.8803 0.6959; neighbours 3 H at 1.09 Å, 1 O at 1.43 Å
O ×4 at 0.9476 0.3399 0.5204; neighbours 2 C at 1.43 Å, 1 Mg at 2.02 Å
O ×4 at 0.9106 0.0725 0.6580; neighbours 2 C at 1.43 Å, 1 Mg at 2.02 Å
Volume 364.8 Å³ per formula unit, formation energy -9.77 eV per formula unit

---

### Mg2H22B4C2S
Space group Cc (No. 9), 124 atoms in the conventional cell
Cell: a = 7.461 Å, b = 13.664 Å, c = 12.247 Å, β = 104.37 °
Mg ×4 at 0.9869 0.5848 0.0565; neighbours 6 H at 1.98–2.15 Å, 4 B at 2.46–2.49 Å, 1 S at 2.65 Å
Mg ×4 at 0.0393 0.7361 0.7050; neighbours 8 H at 1.99–2.06 Å, 4 B at 2.38–2.42 Å
B ×4 at 0.0342 0.6606 0.8813; neighbours 4 H at 1.21 Å, 2 Mg at 2.40–2.49 Å
B ×4 at 0.7775 0.8456 0.6760; neighbours 4 H at 1.21 Å, 2 Mg at 2.42–2.48 Å
B ×4 at 0.0613 0.5879 0.6058; neighbours 4 H at 1.21 Å, 2 Mg at 2.39–2.46 Å
B ×4 at 0.2653 0.8301 0.6451; neighbours 4 H at 1.21 Å, 2 Mg at 2.38–2.48 Å
H ×4 at 0.5056 0.6435 0.9035; neighbours 1 C at 1.09 Å
H ×4 at 0.4198 0.5567 0.7941; neighbours 1 C at 1.09 Å
H ×4 at 0.6108 0.6327 0.7887; neighbours 1 C at 1.09 Å
H ×4 at 0.5187 0.5033 0.0550; neighbours 1 C at 1.09 Å
H ×4 at 0.1309 0.8890 0.0490; neighbours 1 C at 1.09 Å
H ×4 at 0.9300 0.9194 0.9424; neighbours 1 C at 1.09 Å
H ×4 at 0.0941 0.5794 0.9093; neighbours 1 B at 1.21 Å, 1 Mg at 2.15 Å
H ×4 at 0.9667 0.7024 0.9491; neighbours 1 B at 1.22 Å, 1 Mg at 2.06 Å
H ×4 at 0.1635 0.7113 0.8701; neighbours 1 B at 1.22 Å, 1 Mg at 2.03 Å
H ×4 at 0.9113 0.6513 0.7952; neighbours 1 B at 1.22 Å, 1 Mg at 2.00 Å
H ×4 at 0.9203 0.8624 0.7476; neighbours 1 B at 1.22 Å, 1 Mg at 2.06 Å
H ×4 at 0.6490 0.8540 0.7193; neighbours 1 B at 1.21 Å
H ×4 at 0.7731 0.9024 0.5989; neighbours 1 B at 1.22 Å, 1 Mg at 2.08 Å
H ×4 at 0.7709 0.7628 0.6368; neighbours 1 B at 1.22 Å, 1 Mg at 2.00 Å
H ×4 at 0.1105 0.5548 0.5263; neighbours 1 B at 1.21 Å
H ×4 at 0.9414 0.6487 0.5690; neighbours 1 B at 1.22 Å, 1 Mg at 2.03 Å
H ×4 at 0.9959 0.5284 0.6591; neighbours 1 B at 1.22 Å, 1 Mg at 1.98 Å
H ×4 at 0.1961 0.6223 0.6713; neighbours 1 B at 1.22 Å, 1 Mg at 2.05 Å
H ×4 at 0.2956 0.7923 0.7384; neighbours 1 B at 1.22 Å, 1 Mg at 2.01 Å
H ×4 at 0.2997 0.9162 0.6609; neighbours 1 B at 1.21 Å, 1 Mg at 2.11 Å
H ×4 at 0.3596 0.7871 0.5929; neighbours 1 B at 1.21 Å, 1 Mg at 2.09 Å
H ×4 at 0.1047 0.8232 0.5904; neighbours 1 B at 1.22 Å, 1 Mg at 1.99 Å
C ×4 at 0.5427 0.5930 0.8440; neighbours 3 H at 1.09 Å, 1 S at 1.80 Å
C ×4 at 0.0544 0.9485 0.9995; neighbours 3 H at 1.09 Å, 1 S at 1.80 Å
S ×4 at 0.6997 0.5008 0.9171; neighbours 2 C at 1.80 Å, 1 Mg at 2.65 Å
Volume 302.4 Å³ per formula unit, formation energy -7.02 eV per formula unit

---

### MnH24B4C4N2
Space group I-42d (No. 122), 280 atoms in the conventional cell
Cell: a = 11.189 Å, c = 18.577 Å
Mn ×8 at 0.8251 0.7500 0.6250; neighbours 8 H at 2.02–2.10 Å
B ×16 at 0.0051 0.7546 0.6942; neighbours 3 H at 1.20–1.24 Å, 1 N at 1.58 Å
B ×16 at 0.6472 0.8370 0.6708; neighbours 3 H at 1.20–1.24 Å, 1 N at 1.58 Å
H ×16 at 0.9441 0.8465 0.6906; neighbours 1 B at 1.24 Å, 1 Mn at 2.10 Å
H ×16 at 0.9392 0.6652 0.6927; neighbours 1 B at 1.24 Å, 1 Mn at 2.03 Å
H ×16 at 0.0607 0.7535 0.7494; neighbours 1 B at 1.20 Å
H ×16 at 0.7133 0.8917 0.6281; neighbours 1 B at 1.24 Å, 1 Mn at 2.02 Å
H ×16 at 0.7090 0.7743 0.7110; neighbours 1 B at 1.24 Å, 1 Mn at 2.08 Å
H ×16 at 0.5913 0.9082 0.7053; neighbours 1 B at 1.20 Å
H ×16 at 0.2189 0.6452 0.6759; neighbours 1 C at 1.09 Å
H ×16 at 0.1065 0.5634 0.6303; neighbours 1 C at 1.09 Å
H ×16 at 0.2191 0.6379 0.5798; neighbours 1 C at 1.09 Å
H ×16 at 0.4341 0.7383 0.7058; neighbours 1 C at 1.09 Å
H ×16 at 0.4342 0.6184 0.6418; neighbours 1 C at 1.09 Å
H ×16 at 0.5465 0.6261 0.7092; neighbours 1 C at 1.09 Å
C ×16 at 0.1632 0.6423 0.6278; neighbours 3 H at 1.09 Å, 1 N at 1.48 Å
C ×16 at 0.4897 0.6786 0.6737; neighbours 3 H at 1.09 Å, 1 N at 1.48 Å
N ×8 at 0.0865 0.7500 0.6250; neighbours 2 C at 1.48 Å, 2 B at 1.58 Å
N ×8 at 0.5664 0.7500 0.6250; neighbours 2 C at 1.48 Å, 2 B at 1.58 Å
Volume 290.7 Å³ per formula unit, formation energy -6.42 eV per formula unit